## Lowest-energy products of mixtures of solids, 0 K (computed, from a machine-learned potential)

Er2O3 + Gd: no products of lower energy found
30 FeSe + 12 Np → 25 Fe + 5 FeSe2 + 4 Np3Se5   −44.63 ± 1.5 eV
In2Te3 + BaTe → BaIn2Te4   −0.44 ± 0.2 eV
ZrI4 + DyI3: no products of lower energy found
BF3 + RuF3: no products of lower energy found
PaCl5 + EuCl2: no products of lower energy found
MoSe2 + Cs2Se: no products of lower energy found
La2S3 + 2 Na → 2 LaS + Na2S   −0.95 ± 0.2 eV

Al2Te3 + PtTe2: no products of lower energy found

PtSe2 + PdSe2: no products of lower energy found

MgO + Lu2O3: no products of lower energy found

4 FeF2 + 7 CsF → Cs7Fe4F15
Formation energies (eV): FeF2 -7.400; CsF -5.755; Cs7Fe4F15 -72.267.
ΔE = 1×(-72.267) − 4×(-7.400) − 7×(-5.755) ≈ -2.38 ± 0.19 eV

SnS + Bi: no products of lower energy found

3 CdF2 + 2 Cr → 3 Cd + 2 CrF3
Formation energies (eV): CdF2 -7.3113; Cr 0.0000; Cd 0.0000; CrF3 -11.8989.
ΔE = 3×(0.0000) + 2×(-11.8989) − 3×(-7.3113) − 2×(0.0000) ≈ -1.86 ± 0.2 eV

2 CsF + ZrF4 → Cs2ZrF6
Formation energies (eV): CsF -5.755; ZrF4 -19.887; Cs2ZrF6 -32.989.
ΔE = 1×(-32.989) − 2×(-5.755) − 1×(-19.887) ≈ -1.59 ± 0.07 eV

IrF3 + AlF3: no products of lower energy found

Er2Se3 + ZnSe: no products of lower energy found

GeO2 + Pr2O3: no products of lower energy found

PbBr2 + TaBr5: no products of lower energy found

SrCl2 + Al: no products of lower energy found

BaSe + K2Se: no products of lower energy found

3 OsCl4 + 4 Eu → 3 Os + 4 EuCl3
Formation energies (kcal/mol): OsCl4 -57.5; Eu 0.0; Os 0.0; EuCl3 -221.9.
ΔE = 3×(0.0) + 4×(-221.9) − 3×(-57.5) − 4×(0.0) ≈ -715 ± 9 kcal/mol

HfS2 + Ni: no products of lower energy found

PdCl2 + PtCl2: no products of lower energy found